Numbers of N neighbours of Tl, 36 sites with N alone (calculated)

| neighbours | share |
| --- | --- |
| 5 | 25% |
| 6 | 19% |
| 3 | 17% |
| 4 | 17% |
| 8 | 8% |
| 1 | 6% |
| 2 | 6% |
| 7 | 3% |